Polymorphs of MgMn6O11F (computed, machine-learned potential, ±3 kcal/mol)

A) P1, 194.4 Å³ per formula unit, energy above the lowest 16.1 kcal/mol
   Mg: 5 O at 1.93–2.05 Å, 1 F at 2.04 Å
   Mn: 5 to 6 O at 1.79–2.40 Å, 0 to 2 Mn at 2.78–2.80 Å, 0 to 1 F at 2.05–2.51 Å
   O: 3 Mn at 1.79–2.40 Å, 0 to 1 Mg at 1.93–2.05 Å
   F: 1 Mg at 2.04 Å, 3 Mn at 2.05–2.51 Å

B) P1, 197.9 Å³ per formula unit, energy above the lowest 8.4 kcal/mol
   Mg: 6 O at 1.97–2.10 Å
   Mn: 5 to 6 O at 1.82–2.63 Å, 0 to 2 Mn at 2.78 Å, 0 to 1 F at 1.96–2.23 Å
   O: 2 to 3 Mn at 1.82–2.63 Å, 0 to 1 Mg at 1.97–2.10 Å
   F: 3 Mn at 1.96–2.23 Å

C) P1, 194.8 Å³ per formula unit, energy above the lowest 0.0 kcal/mol
   Mg: 1 F at 1.92 Å, 5 O at 1.95–2.08 Å
   Mn: 5 to 6 O at 1.76–2.69 Å, 0 to 2 Mn at 2.69–2.79 Å, 0 to 1 F at 2.00–2.07 Å
   O: 2 to 3 Mn at 1.76–2.69 Å, 0 to 1 Mg at 1.95–2.08 Å
   F: 1 Mg at 1.92 Å, 2 Mn at 2.00–2.07 Å

D) P1, 198.5 Å³ per formula unit, energy above the lowest 27.3 kcal/mol
   Mg: 6 O at 1.87–2.14 Å
   Mn: 5 to 6 O at 1.78–2.26 Å, 0 to 1 F at 1.91–1.98 Å, 0 to 1 Mn at 2.69 Å
   O: 2 to 3 Mn at 1.78–2.26 Å, 0 to 1 Mg at 1.87–2.14 Å
   F: 2 Mn at 1.91–1.98 Å

E) Pm, 201.1 Å³ per formula unit, energy above the lowest 21.6 kcal/mol
   Mg: 5 O at 2.00–2.09 Å, 1 F at 2.18 Å
   Mn: 3 to 6 O at 1.81–2.11 Å, 0 to 2 F at 1.96–2.25 Å
   O: 2 to 3 Mn at 1.81–2.11 Å, 0 to 2 Mg at 2.00–2.09 Å
   F: 3 Mn at 1.96–2.25 Å, 1 Mg at 2.18 Å

F) Pm, 200.4 Å³ per formula unit, energy above the lowest 6.2 kcal/mol
   Mg: 6 O at 2.06–2.09 Å
   Mn: 4 to 6 O at 1.82–2.20 Å, 0 to 2 F at 1.97–2.15 Å
   O: 2 to 3 Mn at 1.82–2.20 Å, 0 to 2 Mg at 2.06–2.09 Å
   F: 3 Mn at 1.97–2.15 Å

G) P1, 195.6 Å³ per formula unit, energy above the lowest 14.5 kcal/mol
   Mg: 5 O at 1.94–2.14 Å, 1 F at 2.00 Å
   Mn: 5 to 6 O at 1.75–2.65 Å, 0 to 2 Mn at 2.77–2.81 Å, 0 to 1 F at 1.98–2.55 Å
   O: 3 Mn at 1.75–2.65 Å, 0 to 1 Mg at 1.94–2.14 Å
   F: 3 Mn at 1.98–2.55 Å, 1 Mg at 2.00 Å

H) P1, 197.5 Å³ per formula unit, energy above the lowest 2.7 kcal/mol
   Mg: 2 F at 1.99–2.01 Å, 4 O at 2.04–2.07 Å
   Mn: 4 to 6 O at 1.79–2.00 Å, 0 to 2 F at 2.13–2.53 Å
   O: 2 to 3 Mn at 1.79–2.00 Å, 0 to 2 Mg at 2.04–2.07 Å
   F: 2 Mg at 1.99–2.01 Å, 2 Mn at 2.13–2.53 Å


Polymorphs of MgMn6O12 (±12 kJ/mol)

A) P2/m, 279.4 Å³ per formula unit, relative energy 265.5 kJ/mol; a = 10.082 Å, b = 2.839 Å, c = 10.660 Å, β = 113.7 °
   Mg: 6 O at 1.97–2.11 Å
   Mn: 5 to 6 O at 1.87–2.06 Å
   O: 2 to 3 Mn at 1.87–2.06 Å, 0 to 2 Mg at 1.97–2.11 Å
B) Cc, 193.1 Å³ per formula unit, relative energy 0.0 kJ/mol; a = 9.681 Å, b = 5.651 Å, c = 14.148 Å, β = 93.5 °
   Mg: 6 O at 1.95–2.16 Å
   Mn: 6 O at 1.82–2.44 Å, 0 to 1 Mn at 2.80 Å
   O: 3 Mn at 1.82–2.44 Å, 0 to 1 Mg at 1.95–2.16 Å


Polymorphs of MgMn6O4F8 (±7 meV/atom)

1) P1, 234.9 Å³ per formula unit, relative energy 22 meV/atom
   Mg: 4 F at 1.94–2.06 Å, 2 O at 2.03–2.04 Å
   Mn: 1 to 3 O at 1.81–2.19 Å, 2 to 5 F at 1.98–2.36 Å
   O: 3 Mn at 1.81–2.19 Å, 0 to 1 Mg at 2.03–2.04 Å
   F: 2 to 3 Mn at 1.98–2.36 Å, 0 to 1 Mg at 1.94–2.06 Å
2) P1, 230.4 Å³ per formula unit, relative energy 16 meV/atom
   Mg: 3 F at 1.96–2.07 Å, 3 O at 1.99–2.13 Å
   Mn: 1 to 3 O at 1.81–2.24 Å, 1 to 5 F at 1.95–2.52 Å
   O: 3 Mn at 1.81–2.24 Å, 0 to 1 Mg at 1.99–2.13 Å
   F: 0 to 1 Mg at 1.96–2.07 Å, 2 to 3 Mn at 1.95–2.52 Å
3) P1, 235.8 Å³ per formula unit, relative energy 25 meV/atom
   Mg: 4 F at 1.94–2.13 Å, 2 O at 1.97–2.00 Å
   Mn: 1 to 3 O at 1.82–2.04 Å, 3 to 5 F at 2.01–2.50 Å
   O: 2 to 3 Mn at 1.82–2.04 Å, 0 to 1 Mg at 1.97–2.00 Å
   F: 0 to 1 Mg at 1.94–2.13 Å, 2 to 3 Mn at 2.01–2.50 Å
4) P1, 225.3 Å³ per formula unit, relative energy 0 meV/atom
   Mg: 2 O at 1.94–2.05 Å, 4 F at 1.95–2.13 Å
   Mn: 1 to 3 O at 1.80–2.28 Å, 2 to 5 F at 1.92–2.42 Å
   O: 3 to 4 Mn at 1.80–2.28 Å, 0 to 1 Mg at 1.94–2.05 Å
   F: 2 to 4 Mn at 1.92–2.42 Å, 0 to 1 Mg at 1.95–2.13 Å
5) P1, 248.6 Å³ per formula unit, relative energy 39 meV/atom
   Mg: 4 F at 1.97–2.06 Å, 2 O at 1.98–2.01 Å
   Mn: 1 to 3 O at 1.77–2.19 Å, 1 to 5 F at 1.93–2.46 Å
   O: 2 to 4 Mn at 1.77–2.19 Å, 0 to 1 Mg at 1.98–2.01 Å
   F: 0 to 1 Mg at 1.97–2.06 Å, 2 to 3 Mn at 1.93–2.46 Å
6) P1, 230.6 Å³ per formula unit, relative energy 42 meV/atom
   Mg: 4 F at 1.91–2.12 Å, 2 O at 1.95–1.99 Å
   Mn: 1 to 3 O at 1.85–2.39 Å, 1 to 5 F at 1.94–2.42 Å
   O: 3 Mn at 1.85–2.39 Å, 0 to 1 Mg at 1.95–1.99 Å
   F: 2 to 3 Mn at 1.94–2.42 Å, 0 to 1 Mg at 1.91–2.12 Å
7) P1, 230.0 Å³ per formula unit, relative energy 49 meV/atom
   Mg: 4 F at 1.89–2.05 Å, 1 O at 1.94 Å
   Mn: 1 to 3 O at 1.81–2.26 Å, 2 to 5 F at 1.99–2.37 Å
   O: 3 to 4 Mn at 1.81–2.26 Å, 0 to 1 Mg at 1.94 Å
   F: 2 to 3 Mn at 1.99–2.37 Å, 0 to 1 Mg at 1.89–2.05 Å
8) P1, 237.8 Å³ per formula unit, relative energy 60 meV/atom
   Mg: 2 F at 1.90–2.09 Å, 3 O at 1.94–2.07 Å
   Mn: 1 to 3 O at 1.79–2.29 Å, 2 to 5 F at 1.98–2.45 Å, 0 to 1 Mn at 2.75 Å
   O: 2 to 3 Mn at 1.79–2.29 Å, 0 to 1 Mg at 1.94–2.07 Å
   F: 2 to 3 Mn at 1.98–2.45 Å, 0 to 1 Mg at 1.90–2.09 Å


Polymorphs of MgMn6O9F3 (±12 kJ/mol)

A) P1, 213.6 Å³ per formula unit, energy above the lowest 0.0 kJ/mol; a = 5.011 Å, b = 5.088 Å, c = 8.611 Å, α = 86.7 °, β = 86.8 °, γ = 77.3 °
   Mg: 4 O at 1.94–2.13 Å, 2 F at 1.99–2.05 Å
   Mn: 4 to 5 O at 1.73–2.30 Å, 0 to 2 F at 1.95–2.52 Å
   O: 2 to 3 Mn at 1.73–2.30 Å, 0 to 1 Mg at 1.94–2.13 Å
   F: 0 to 1 Mg at 1.99–2.05 Å, 2 to 3 Mn at 1.95–2.52 Å
B) Pm, 213.0 Å³ per formula unit, energy above the lowest 10.2 kJ/mol; a = 4.957 Å, b = 8.707 Å, c = 5.031 Å, β = 101.2 °
   Mg: 4 O at 1.95–2.08 Å, 2 F at 1.95 Å
   Mn: 4 to 5 O at 1.79–2.41 Å, 0 to 2 F at 1.98–2.29 Å
   O: 2 to 3 Mn at 1.79–2.41 Å, 0 to 1 Mg at 1.95–2.08 Å
   F: 2 to 3 Mn at 1.98–2.29 Å, 0 to 1 Mg at 1.95 Å